Crystal structures (calculated, ±5 kJ/mol per atom)

### Sr3BiN3
Space group P-3 (No. 147), 14 atoms in the conventional cell
Cell: a = 7.747 Å, c = 5.595 Å
Sr ×6; neighbours 5 N at 2.57–3.00 Å
Bi ×2; neighbours 3 N at 2.20 Å
N ×6; neighbours 1 Bi at 2.20 Å, 5 Sr at 2.57–3.00 Å
Volume 145.4 Å³ per formula unit, formation energy -279 kJ/mol
Same arrangement of atoms: Sr3SbN3

### Na3SbF6
Space group Fm-3m (No. 225), 40 atoms in the conventional cell
Cell: a = 8.644 Å
Na ×8
Na ×4; neighbours 6 F at 2.17 Å
Sb ×4; neighbours 6 F at 2.15 Å
F ×24; neighbours 1 Sb at 2.15 Å, 1 Na at 2.17 Å
Volume 161.5 Å³ per formula unit, formation energy -2442 kJ/mol
Same arrangement of atoms: Na3TlI6, Li3GaF6, Na3GaBr6, Li3InF6

### Cs2ZrF6
Space group P-3m1 (No. 164), 9 atoms in the conventional cell
Cell: a = 6.335 Å, c = 4.924 Å
Cs ×2; neighbours 12 F at 3.06–3.26 Å
Zr ×1; neighbours 6 F at 2.01 Å
F ×6; neighbours 1 Zr at 2.01 Å, 4 Cs at 3.06–3.26 Å
Volume 171.2 Å³ per formula unit, formation energy -3183 kJ/mol
Same arrangement of atoms: Cs2IrF6, K2TcF6, Cs2HfF6, K2GeF6

### K2NaAlH6
Space group Fm-3m (No. 225), 40 atoms in the conventional cell
Cell: a = 7.983 Å
K ×8; neighbours 12 H at 2.83 Å
Na ×4; neighbours 6 H at 2.24 Å
Al ×4; neighbours 6 H at 1.76 Å
H ×24; neighbours 1 Al at 1.76 Å, 1 Na at 2.24 Å, 4 K at 2.83 Å
Volume 127.2 Å³ per formula unit, formation energy -314 kJ/mol
Same arrangement of atoms: Sr2CeNbO6, Rb2HgScF6, K2AuAsF6, Sr2EuCrO6